# Crystal structures of Mg6HfSnO8 (calculated, ±10 kJ/mol)

A) P1, 210.3 Å³ per formula unit, energy above the lowest 201.5 kJ/mol; a = 5.322 Å, b = 5.697 Å, c = 6.983 Å, α = 88.3 °, β = 87.8 °, γ = 83.8 °
   Hf: 4 O at 1.95–2.03 Å
   Mg: 4 to 6 O at 1.93–2.25 Å
   Sn: 3 O at 2.11–2.73 Å
   O: 0 to 1 Hf at 1.95–2.03 Å, 3 to 4 Mg at 1.93–2.25 Å, 0 to 1 Sn at 2.11–2.73 Å

B) Amm2, 203.4 Å³ per formula unit, energy above the lowest 0.0 kJ/mol; a = 4.069 Å, b = 4.036 Å, c = 24.775 Å
   Hf: 5 O at 2.04–2.15 Å
   Mg: 5 to 6 O at 2.02–2.28 Å
   Sn: 1 O at 2.20 Å
   O: 0 to 6 Mg at 2.02–2.28 Å, 0 to 2 Hf at 2.04–2.15 Å, 0 to 1 Sn at 2.20 Å

# Crystal structures of Hf2Ni2Sn (±0.8 kcal/mol)

1) P4/mbm, 82.8 Å³ per formula unit, relative energy 0.8 kcal/mol
   Hf: 6 Ni at 2.65–2.67 Å, 4 Sn at 3.11 Å, 7 Hf at 3.30–3.69 Å
   Ni: 1 Ni at 2.50 Å, 6 Hf at 2.65–2.67 Å, 2 Sn at 2.76 Å
   Sn: 4 Ni at 2.76 Å, 8 Hf at 3.11 Å, 2 Sn at 3.38 Å

2) P4_2/mnm, 82.5 Å³ per formula unit, relative energy 0.0 kcal/mol
   Hf: 6 Ni at 2.63–2.70 Å, 4 Sn at 3.07 Å, 7 Hf at 3.38–3.87 Å
   Hf: 6 Ni at 2.62–2.74 Å, 7 Hf at 3.04–3.87 Å, 4 Sn at 3.14 Å
   Ni: 2 Ni at 2.51–2.93 Å, 6 Hf at 2.62–2.74 Å, 2 Sn at 2.77 Å
   Sn: 4 Ni at 2.77 Å, 8 Hf at 3.07–3.14 Å, 2 Sn at 3.37 Å

# Relaxed crystal structures (±0.05 eV/atom)

NaHfSnP3O12
Space group P3 (No. 143), 108 atoms in the conventional cell
Cell: a = 8.698 Å, c = 22.303 Å
Na ×1 at 0.6667 0.3333 0.5009
Na ×1 at 0.6667 0.3333 0.0007
Na ×1 at 0.3333 0.6667 0.8318
Na ×1 at 0.3333 0.6667 0.3355
Na ×1 at 0.0000 0.0000 0.1685
Na ×1 at 0.0000 0.0000 0.6651
Hf ×1 at 0.6667 0.3333 0.3576
Hf ×1 at 0.6667 0.3333 0.8531
Hf ×1 at 0.3333 0.6667 0.1907
Hf ×1 at 0.3333 0.6667 0.9793
Hf ×1 at 0.0000 0.0000 0.0229
Hf ×1 at 0.0000 0.0000 0.8093
Sn ×1 at 0.6667 0.3333 0.6434
Sn ×1 at 0.6667 0.3333 0.1474
Sn ×1 at 0.3333 0.6667 0.6858
Sn ×1 at 0.3333 0.6667 0.4796
Sn ×1 at 0.0000 0.0000 0.5224
Sn ×1 at 0.0000 0.0000 0.3137
P ×3 at 0.9549 0.3262 0.2511
P ×3 at 0.9610 0.6238 0.7461
P ×3 at 0.6261 0.6664 0.5827
P ×3 at 0.6250 0.9639 0.0853
P ×3 at 0.2916 0.9996 0.9161
P ×3 at 0.2867 0.2928 0.4185
O ×3 at 0.8620 0.3394 0.3069
O ×3 at 0.8669 0.5179 0.8020
O ×3 at 0.4620 0.3169 0.6894
O ×3 at 0.4586 0.1503 0.1942
O ×3 at 0.5384 0.6857 0.6391
O ×3 at 0.5331 0.8567 0.1411
O ×3 at 0.1297 0.6492 0.0291
O ×3 at 0.1285 0.4802 0.5263
O ×3 at 0.1993 0.0128 0.9723
O ×3 at 0.2005 0.1872 0.4751
O ×3 at 0.7954 0.9768 0.3618
O ×3 at 0.8007 0.8135 0.8598
O ×3 at 0.6851 0.1574 0.4155
O ×3 at 0.6894 0.5247 0.9134
O ×3 at 0.6444 0.5002 0.5848
O ×3 at 0.6388 0.1460 0.0872
O ×3 at 0.3642 0.5069 0.7448
O ×3 at 0.3536 0.8614 0.2490
O ×3 at 0.3095 0.8342 0.9186
O ×3 at 0.3033 0.4764 0.4205
O ×3 at 0.0146 0.8246 0.0825
O ×3 at 0.0204 0.1887 0.5807
O ×3 at 0.9744 0.1611 0.2536
O ×3 at 0.9858 0.8101 0.7496
Volume 243.5 Å³ per formula unit, formation energy -2.737 eV/atom
Same arrangement of atoms: NaHfTiP3O12, NaHfZrP3O12, NaZrGeP3O12, NaTiSnP3O12

KCu2BiS3
Space group P-1 (No. 2), 28 atoms in the conventional cell
Cell: a = 6.381 Å, b = 9.222 Å, c = 10.399 Å, α = 89.93 °, β = 88.84 °, γ = 88.70 °
K ×2 at 0.1961 0.0707 0.1280
K ×2 at 0.6946 0.0809 0.3614
Cu ×2 at 0.5042 0.3679 0.1730
Cu ×2 at 0.0164 0.7842 0.3714
Cu ×2 at 0.0812 0.6654 0.0324
Cu ×2 at 0.5729 0.6662 0.4592
Bi ×2 at 0.5326 0.6897 0.1492
Bi ×2 at 0.0462 0.4635 0.3455
S ×2 at 0.8821 0.8168 0.1716
S ×2 at 0.3656 0.8269 0.3414
S ×2 at 0.3472 0.8088 0.9503
S ×2 at 0.6410 0.4366 0.3618
S ×2 at 0.1637 0.4280 0.1133
S ×2 at 0.1581 0.2127 0.4361
Volume 152.9 Å³ per formula unit, formation energy -0.582 eV/atom

ReH12C4O5F
Space group P-1 (No. 2), 46 atoms in the conventional cell
Cell: a = 6.076 Å, b = 6.537 Å, c = 12.209 Å, α = 78.78 °, β = 81.87 °, γ = 64.19 °
Re ×2 at 0.6748 0.5831 0.7326
H ×2 at 0.0490 0.6604 0.8591
H ×2 at 0.1913 0.8420 0.8705
H ×2 at 0.1508 0.6540 0.9910
H ×2 at 0.8457 0.9759 0.6233
H ×2 at 0.4065 0.2571 0.0046
H ×2 at 0.6271 0.1560 0.8913
H ×2 at 0.3101 0.2470 0.8744
H ×2 at 0.0099 0.1164 0.6617
H ×2 at 0.5719 0.8632 0.3580
H ×2 at 0.7367 0.5749 0.3298
H ×2 at 0.5793 0.6291 0.4627
H ×2 at 0.8747 0.2120 0.5298
C ×2 at 0.4228 0.3086 0.6267
C ×2 at 0.1433 0.8606 0.3828
C ×2 at 0.4427 0.2753 0.9140
C ×2 at 0.8125 0.3243 0.0996
O ×2 at 0.4256 0.5028 0.8741
O ×2 at 0.6368 0.2959 0.6702
O ×2 at 0.1683 0.3747 0.3907
O ×2 at 0.8940 0.3510 0.8076
O ×2 at 0.3681 0.1911 0.2026
F ×2 at 0.3562 0.7277 0.6727
Volume 213.7 Å³ per formula unit, formation energy -0.650 eV/atom

CsNiAlF6
Space group Imma (No. 74), 36 atoms in the conventional cell
Cell: a = 7.002 Å, b = 7.171 Å, c = 10.008 Å
Cs ×4 at 0.0000 0.7500 0.8790
Al ×4 at 0.2500 0.7500 0.2500
Ni ×4 at 0.5000 0.5000 0.0000
F ×4 at 0.0000 0.2500 0.7983
F ×4 at 0.5000 0.7500 0.9189
F ×16 at 0.2079 0.4270 0.6281
Volume 125.6 Å³ per formula unit, formation energy -3.266 eV/atom

CuLu2B4O10
Space group P2_1/c (No. 14), 34 atoms in the conventional cell
Cell: a = 4.501 Å, b = 7.149 Å, c = 9.236 Å, β = 90.31 °
Lu ×4 at 0.0022 0.6025 0.1651
Cu ×2 at 0.0000 0.0000 0.0000
B ×4 at 0.4650 0.2314 0.5807
B ×4 at 0.5318 0.4027 0.3373
O ×4 at 0.3208 0.0902 0.1396
O ×4 at 0.7663 0.8917 0.4599
O ×4 at 0.2143 0.0908 0.8339
O ×4 at 0.6664 0.1654 0.6995
O ×4 at 0.6505 0.2195 0.9535
Volume 148.6 Å³ per formula unit, formation energy -2.970 eV/atom

Li7CoMn4O12
Space group P2/m (No. 10), 24 atoms in the conventional cell
Cell: a = 5.055 Å, b = 2.818 Å, c = 14.154 Å, β = 91.43 °
Li ×1 at 0.5000 0.0000 0.5000
Li ×1 at 0.0000 0.5000 0.0000
Li ×1 at 0.0000 0.5000 0.5000
Li ×2 at 0.3393 0.5000 0.6605
Li ×2 at 0.8216 0.0000 0.1662
Mn ×2 at 0.8639 0.0000 0.6602
Mn ×2 at 0.3327 0.5000 0.1661
Co ×1 at 0.5000 0.0000 0.0000
O ×2 at 0.0039 0.5000 0.7419
O ×2 at 0.1483 0.0000 0.5900
O ×2 at 0.3087 0.5000 0.4073
O ×2 at 0.4582 0.0000 0.2473
O ×2 at 0.7993 0.0000 0.9160
O ×2 at 0.6614 0.5000 0.0740
Volume 201.6 Å³ per formula unit, formation energy -2.084 eV/atom

SmCo5Ga7
Space group Imm2 (No. 44), 26 atoms in the conventional cell
Cell: a = 4.947 Å, b = 8.408 Å, c = 9.015 Å
Sm ×2 at 0.5000 0.5000 0.5022
Ga ×8 at 0.7512 0.7360 0.7617
Ga ×2 at 0.0000 0.5000 0.2249
Ga ×4 at 0.5000 0.7650 0.0130
Co ×2 at 0.5000 0.5000 0.1523
Co ×2 at 0.5000 0.5000 0.8661
Co ×4 at 0.0000 0.3538 0.9891
Co ×2 at 0.0000 0.5000 0.7038
Volume 187.5 Å³ per formula unit, formation energy -0.159 eV/atom

Li7CoMn4O12
Space group P1 (No. 1), 24 atoms in the conventional cell
Cell: a = 4.920 Å, b = 4.982 Å, c = 8.649 Å, α = 91.15 °, β = 91.62 °, γ = 108.02 °
Li ×1 at 0.0161 0.5104 0.1604
Li ×1 at 0.4757 0.4835 0.3491
Li ×1 at 0.9807 0.4923 0.5108
Li ×1 at 0.4955 0.4959 0.6642
Li ×1 at 0.0028 0.5029 0.8205
Li ×1 at 0.5175 0.5105 0.9903
Li ×1 at 0.9934 0.9936 0.6677
Mn ×1 at 0.0145 0.0184 0.9869
Mn ×1 at 0.4876 0.9800 0.5125
Mn ×1 at 0.5064 0.0099 0.1649
Mn ×1 at 0.9933 0.9889 0.3424
Co ×1 at 0.5078 0.0066 0.8305
O ×1 at 0.2718 0.7933 0.9949
O ×1 at 0.7767 0.7954 0.1570
O ×1 at 0.2389 0.7566 0.3440
O ×1 at 0.7180 0.7493 0.5015
O ×1 at 0.2758 0.7711 0.6684
O ×1 at 0.7632 0.7827 0.8433
O ×1 at 0.7260 0.2105 0.3434
O ×1 at 0.2397 0.2140 0.4955
O ×1 at 0.7128 0.2191 0.6669
O ×1 at 0.2518 0.2291 0.8422
O ×1 at 0.7732 0.2451 0.9866
O ×1 at 0.2608 0.2411 0.1560
Volume 201.4 Å³ per formula unit, formation energy -2.102 eV/atom

# Crystal structures of Na3HfSnSi2PO12 (±7 meV/atom)

1) P1, 255.6 Å³ per formula unit, relative energy 3 meV/atom
   Na: 6 to 8 O at 2.34–3.05 Å
   Hf: 6 O at 1.96–2.19 Å
   Si: 4 O at 1.60–1.65 Å
   Sn: 6 O at 1.94–2.16 Å
   P: 4 O at 1.52–1.54 Å
   O: 0 to 1 P at 1.52–1.54 Å, 0 to 1 Sn at 1.94–2.16 Å, 1 to 3 Na at 2.34–3.05 Å, 0 to 1 Si at 1.60–1.65 Å, 0 to 1 Hf at 1.96–2.19 Å
2) P1, 256.1 Å³ per formula unit, relative energy 0 meV/atom
   Na: 6 to 8 O at 2.33–3.05 Å
   Hf: 6 O at 1.95–2.22 Å
   Si: 4 O at 1.61–1.64 Å
   Sn: 6 O at 1.95–2.17 Å
   P: 4 O at 1.52–1.54 Å
   O: 0 to 1 Si at 1.61–1.64 Å, 0 to 1 Hf at 1.95–2.22 Å, 1 to 3 Na at 2.33–3.05 Å, 0 to 1 Sn at 1.95–2.17 Å, 0 to 1 P at 1.52–1.54 Å